Relaxed crystal structures (computed, machine-learned potential, ±0.05 eV per atom)

### MnRh2Al
Space group P4/mmm (No. 123), 4 atoms in the conventional cell
Cell: a = 2.991 Å, c = 6.058 Å
Mn ×1; neighbours 8 Rh at 2.64 Å, 4 Mn at 2.99 Å, 2 Al at 3.03 Å
Al ×1; neighbours 8 Rh at 2.56 Å, 4 Al at 2.99 Å, 2 Mn at 3.03 Å
Rh ×2; neighbours 4 Al at 2.56 Å, 4 Mn at 2.64 Å, 6 Rh at 2.89–3.17 Å
Volume 54.2 Å³ per formula unit, formation energy -3.02 eV per formula unit

---

### Yb2CuSb3
Space group I-4m2 (No. 119), 12 atoms in the conventional cell
Cell: a = 3.524 Å, c = 24.558 Å
Yb ×4; neighbours 8 Sb at 3.26–3.30 Å, 5 Yb at 3.52–4.32 Å
Cu ×2; neighbours 4 Sb at 2.57 Å
Sb ×4; neighbours 2 Cu at 2.57 Å, 4 Yb at 3.26 Å
Sb ×2; neighbours 8 Yb at 3.30 Å
Volume 152.5 Å³ per formula unit, formation energy -3.13 eV per formula unit

---

### K2HgPdF6
Space group Fm-3m (No. 225), 40 atoms in the conventional cell
Cell: a = 8.740 Å
K ×8; neighbours 12 F at 3.09 Å
Hg ×4; neighbours 6 F at 2.24 Å
Pd ×4; neighbours 6 F at 2.14 Å
F ×24; neighbours 1 Pd at 2.14 Å, 1 Hg at 2.24 Å, 4 K at 3.09 Å
Volume 166.9 Å³ per formula unit, formation energy -20.30 eV per formula unit